## Bond lengths by coordination number (calculated, machine-learned potential)

- Hg(I)–Cl: neighbours 6, average length, median 2.81 Å, average length, middle 80% 2.74–2.85 Å, crystals 13, example Cs2HgGaCl6

---

bond,neighbours,"average length, median (Å)","average length, middle 80% (Å)",crystals,example
Hg(II)–F,6,2.25,2.24–2.27,5,Rb2HgF4

---

- K–O: neighbours 2, average length, median 2.65 Å, average length, middle 80% 2.51–3.48 Å, crystals 9, example K3NiO2
- K–O: neighbours 3, average length, median 2.67 Å, average length, middle 80% 2.62–2.70 Å, crystals 17, example K6MgFe2O6
- K–O: neighbours 4, average length, median 2.69 Å, average length, middle 80% 2.61–2.78 Å, crystals 85, example KLiSnO2
- K–O: neighbours 5, average length, median 2.74 Å, average length, middle 80% 2.67–2.85 Å, crystals 91, example K6Fe2O5
- K–O: neighbours 6, average length, median 2.75 Å, average length, middle 80% 2.30–2.87 Å, crystals 358, example KOs2O6
- K–O: neighbours 7, average length, median 2.81 Å, average length, middle 80% 2.74–2.90 Å, crystals 120, example K8Li3Mn4O16
- K–O: neighbours 8, average length, median 2.84 Å, average length, middle 80% 2.76–2.94 Å, crystals 308, example KH2AsO4
- K–O: neighbours 9, average length, median 2.87 Å, average length, middle 80% 2.78–2.97 Å, crystals 222, example K3GdP2O8
- K–O: neighbours 10, average length, median 2.91 Å, average length, middle 80% 2.80–2.98 Å, crystals 108, example K3TmP2O8
- K–O: neighbours 11, average length, median 2.96 Å, average length, middle 80% 2.86–3.06 Å, crystals 12, example KNO3
- K–O: neighbours 12, average length, median 2.89 Å, average length, middle 80% 2.77–3.07 Å, crystals 506, example K2Ta15O32
- K–O: neighbours 13, average length, median 3.02 Å, average length, middle 80% 2.95–3.11 Å, crystals 4, example K3Nb3Si2O13